Crystal structure (computed, ±0.05 eV per atom)

CePdAl
Space group P-62m (No. 189), 9 atoms in the conventional cell
Cell: a = 7.200 Å, c = 4.147 Å
Ce ×3 at 0.0000 0.5777 0.0000; neighbours 6 Pd at 2.99–4.16 Å, 6 Al at 3.25–3.35 Å, 6 Ce at 3.73–4.15 Å
Al ×3 at 0.0000 0.2302 0.5000; neighbours 4 Pd at 2.65–2.84 Å, 2 Al at 2.87 Å, 6 Ce at 3.25–3.35 Å
Pd ×1 at 0.0000 0.0000 0.0000; neighbours 6 Al at 2.65 Å, 6 Ce at 3.04–4.16 Å
Pd ×2 at 0.3333 0.6667 0.5000; neighbours 3 Al at 2.84 Å, 6 Ce at 2.99 Å
Volume 62.1 Å³ per formula unit, formation energy -2.59 eV per formula unit
Same arrangement of atoms: NdCuAl, UCoSn, ThPdAl, MgCeRh